# Crystal structures (computed, machine-learned potential, ±3 kJ/mol per atom)

### RuP3O9
Space group P-1 (No. 2), 26 atoms in the conventional cell
Cell: a = 5.025 Å, b = 6.955 Å, c = 10.311 Å, α = 98.65 °, β = 92.42 °, γ = 92.28 °
P ×2 at 0.5290 0.9601 0.1823
P ×2 at 0.2426 0.3147 0.2290
P ×2 at 0.4975 0.3280 0.6391
Ru ×1 at 0.0000 0.0000 0.0000
Ru ×1 at 0.0000 0.5000 0.5000
O ×2 at 0.4935 0.1835 0.2320
O ×2 at 0.0954 0.2693 0.0986
O ×2 at 0.3329 0.8825 0.0734
O ×2 at 0.2046 0.3549 0.6240
O ×2 at 0.6608 0.3342 0.5230
O ×2 at 0.1829 0.0686 0.8416
O ×2 at 0.6188 0.4762 0.7630
O ×2 at 0.5364 0.1272 0.6886
O ×2 at 0.9114 0.7006 0.6522
Volume 177.8 Å³ per formula unit, formation energy -2627 kJ/mol

---

### RuP3O9
Space group C2/c (No. 15), 52 atoms in the conventional cell
Cell: a = 13.109 Å, b = 6.487 Å, c = 9.316 Å, β = 126.62 °
P ×8 at 0.1141 0.5945 0.1813
P ×4 at 0.5000 0.5486 0.7500
Ru ×4 at 0.7500 0.2500 0.0000
O ×8 at 0.4001 0.5693 0.0888
O ×8 at 0.6352 0.9754 0.3338
O ×8 at 0.7735 0.3740 0.8181
O ×8 at 0.5581 0.3098 0.1794
O ×4 at 0.5000 0.0000 0.5000
Volume 159.0 Å³ per formula unit, formation energy -2613 kJ/mol

---

### RuSiP3O11
Space group R-3c (No. 167), 192 atoms in the conventional cell
Cell: a = 8.215 Å, c = 39.185 Å
Si ×12 at 0.0000 0.0000 0.0401
P ×36 at 0.9603 0.3320 0.1198
Ru ×12 at 0.3333 0.6667 0.0080
O ×36 at 0.5576 0.8016 0.2938
O ×36 at 0.4346 0.1978 0.0222
O ×18 at 0.0000 0.7915 0.2500
O ×36 at 0.4900 0.8722 0.2201
O ×6 at 0.3333 0.6667 0.1667
Volume 190.9 Å³ per formula unit, formation energy -3576 kJ/mol

---

### RuW2P3O15
Space group C2/c (No. 15), 336 atoms in the conventional cell
Cell: a = 36.971 Å, b = 12.780 Å, c = 9.462 Å, β = 102.01 °
P ×8 at 0.8671 0.7099 0.5859
P ×8 at 0.8629 0.2285 0.5625
P ×8 at 0.8849 0.9747 0.9514
P ×8 at 0.7454 0.3166 0.7645
P ×8 at 0.8857 0.5338 0.4095
P ×4 at 0.0000 0.0705 0.7500
P ×4 at 0.5000 0.0669 0.7500
Ru ×8 at 0.7558 0.9853 0.9960
Ru ×8 at 0.5057 0.2489 0.0030
W ×8 at 0.6906 0.1111 0.7010
W ×8 at 0.9380 0.8736 0.7157
W ×8 at 0.9383 0.3752 0.6817
W ×8 at 0.8149 0.8632 0.3068
O ×8 at 0.7317 0.3653 0.6166
O ×8 at 0.8598 0.8855 0.9959
O ×8 at 0.5155 0.1281 0.8860
O ×8 at 0.8452 0.5017 0.3826
O ×8 at 0.8896 0.6403 0.4965
O ×8 at 0.7146 0.2394 0.7867
O ×8 at 0.8418 0.7785 0.4811
O ×8 at 0.5328 0.9959 0.7321
O ×8 at 0.9033 0.2597 0.6015
O ×8 at 0.9902 0.1329 0.6123
O ×8 at 0.8971 0.7715 0.6861
O ×8 at 0.8464 0.2246 0.6949
O ×8 at 0.9112 0.4578 0.5021
O ×8 at 0.8969 0.5595 0.2686
O ×8 at 0.8584 0.0433 0.8466
O ×8 at 0.8423 0.2962 0.4435
O ×8 at 0.8475 0.6396 0.6721
O ×8 at 0.7806 0.2517 0.7629
O ×8 at 0.9668 0.9996 0.7578
O ×8 at 0.9133 0.9268 0.8802
O ×8 at 0.7551 0.3913 0.8891
O ×8 at 0.9005 0.0322 0.0892
O ×8 at 0.7161 0.0338 0.8377
O ×8 at 0.9699 0.3360 0.5769
O ×8 at 0.7190 0.0931 0.5746
O ×8 at 0.7949 0.9327 0.1523
O ×8 at 0.7910 0.9278 0.4239
O ×8 at 0.9571 0.8349 0.5676
O ×8 at 0.9553 0.3016 0.8357
O ×8 at 0.9671 0.7983 0.8441
Volume 273.3 Å³ per formula unit, formation energy -4408 kJ/mol

---

# Crystal structures (±0.7 kcal/mol per atom)

### P4SO7
Space group P-1 (No. 2), 24 atoms in the conventional cell
Cell: a = 6.738 Å, b = 7.134 Å, c = 8.054 Å, α = 92.96 °, β = 104.73 °, γ = 95.20 °
P ×2 at 0.2611 0.2451 0.9026
P ×2 at 0.3733 0.7281 0.2262
P ×2 at 0.7067 0.0221 0.3563
P ×2 at 0.7745 0.6426 0.4433
S ×2 at 0.1606 0.2763 0.0979
O ×2 at 0.7565 0.2187 0.4196
O ×2 at 0.4962 0.7113 0.0708
O ×2 at 0.4697 0.9494 0.3024
O ×2 at 0.8059 0.8772 0.4855
O ×2 at 0.7791 0.9682 0.1877
O ×2 at 0.4763 0.3837 0.6305
O ×2 at 0.1654 0.3625 0.7445
Volume 185.9 Å³ per formula unit, formation energy -502 kcal/mol

### P4SO6
Space group P2_1/c (No. 14), 44 atoms in the conventional cell
Cell: a = 8.120 Å, b = 9.196 Å, c = 9.668 Å, β = 90.24 °
P ×4 at 0.8213 0.4924 0.6132
P ×4 at 0.8119 0.2929 0.8505
P ×4 at 0.7990 0.6096 0.8961
P ×4 at 0.5249 0.4576 0.7723
S ×4 at 0.2928 0.4498 0.7603
O ×4 at 0.8518 0.4424 0.9351
O ×4 at 0.8605 0.6110 0.7346
O ×4 at 0.8697 0.3414 0.6948
O ×4 at 0.6094 0.3141 0.8310
O ×4 at 0.6176 0.4830 0.6297
O ×4 at 0.5983 0.9180 0.3689
Volume 180.5 Å³ per formula unit, formation energy -420 kcal/mol

### P4S3O6
Space group P2_1/c (No. 14), 52 atoms in the conventional cell
Cell: a = 12.346 Å, b = 8.228 Å, c = 9.472 Å, β = 90.31 °
P ×4 at 0.8680 0.5230 0.3259
P ×4 at 0.7349 0.2180 0.9524
P ×4 at 0.7968 0.5662 0.6144
P ×4 at 0.6456 0.5900 0.3794
S ×4 at 0.5239 0.6963 0.3077
S ×4 at 0.9798 0.5584 0.1967
S ×4 at 0.7052 0.0596 0.4616
O ×4 at 0.8858 0.5835 0.4840
O ×4 at 0.2458 0.1063 0.2140
O ×4 at 0.6898 0.6420 0.5312
O ×4 at 0.8320 0.3371 0.3498
O ×4 at 0.7678 0.1292 0.0956
O ×4 at 0.6381 0.3954 0.3949
Volume 240.5 Å³ per formula unit, formation energy -448 kcal/mol

### P2SO3
Space group P2_1/c (No. 14), 48 atoms in the conventional cell
Cell: a = 11.125 Å, b = 6.327 Å, c = 11.476 Å, β = 90.96 °
P ×4 at 0.3237 0.0137 0.4045
P ×4 at 0.3522 0.8843 0.0255
P ×4 at 0.7872 0.4634 0.8706
P ×4 at 0.8777 0.2581 0.5740
S ×4 at 0.4010 0.2957 0.8041
S ×4 at 0.9851 0.6437 0.3454
O ×4 at 0.3997 0.6907 0.9390
O ×4 at 0.2828 0.3969 0.0271
O ×4 at 0.2006 0.5872 0.8544
O ×4 at 0.6974 0.2415 0.3673
O ×4 at 0.7782 0.4304 0.5424
O ×4 at 0.1038 0.8624 0.5458
Volume 100.9 Å³ per formula unit, formation energy -218 kcal/mol

### P2S2O3
Space group I-4c2 (No. 120), 56 atoms in the conventional cell
Cell: a = 8.917 Å, c = 13.431 Å
P ×16 at 0.0472 0.8473 0.4250
S ×16 at 0.0969 0.6835 0.3454
O ×8 at 0.0000 0.0000 0.3689
O ×16 at 0.6745 0.5907 0.4992
Volume 133.5 Å³ per formula unit, formation energy -229 kcal/mol

### ScSnPS2O12
Space group Cc (No. 9), 204 atoms in the conventional cell
Cell: a = 14.803 Å, b = 8.547 Å, c = 22.449 Å, β = 90.09 °
Sc ×4 at 0.0032 0.0004 0.3580
Sc ×4 at 0.6697 0.9850 0.6890
Sc ×4 at 0.3289 0.0030 0.0263
Sn ×4 at 0.4999 0.5007 0.6477
Sn ×4 at 0.6641 0.0024 0.9781
Sn ×4 at 0.3282 0.9918 0.3171
P ×4 at 0.3646 0.6557 0.2496
P ×4 at 0.6585 0.7068 0.5827
P ×4 at 0.1903 0.1556 0.9154
S ×4 at 0.4942 0.2189 0.2533
S ×4 at 0.1461 0.1364 0.2495
S ×4 at 0.5254 0.1501 0.5823
S ×4 at 0.8141 0.1343 0.5836
S ×4 at 0.3275 0.7198 0.9173
S ×4 at 0.4786 0.1398 0.9214
O ×4 at 0.5360 0.3206 0.2972
O ×4 at 0.9080 0.0723 0.3013
O ×4 at 0.5987 0.6233 0.3057
O ×4 at 0.4649 0.6922 0.6997
O ×4 at 0.1088 0.9720 0.7038
O ×4 at 0.4237 0.3582 0.6931
O ×4 at 0.6856 0.8042 0.6357
O ×4 at 0.5651 0.0495 0.6268
O ×4 at 0.7531 0.1239 0.6338
O ×4 at 0.6507 0.1926 0.0257
O ×4 at 0.7696 0.9156 0.0278
O ×4 at 0.5702 0.8732 0.0236
O ×4 at 0.3375 0.7992 0.9739
O ×4 at 0.2531 0.1049 0.9649
O ×4 at 0.4436 0.0939 0.9789
O ×4 at 0.2887 0.1733 0.3719
O ×4 at 0.4364 0.9548 0.3733
O ×4 at 0.2407 0.8527 0.3549
O ×4 at 0.4140 0.3404 0.3976
O ×4 at 0.4652 0.6944 0.4107
O ×4 at 0.1054 0.9421 0.4126
O ×4 at 0.5631 0.6385 0.5922
O ×4 at 0.5427 0.3170 0.5962
O ×4 at 0.8913 0.0266 0.5909
O ×4 at 0.5566 0.9043 0.7369
O ×4 at 0.6421 0.2040 0.7284
O ×4 at 0.7709 0.9097 0.7390
O ×4 at 0.7630 0.0895 0.9228
O ×4 at 0.6653 0.8289 0.9219
O ×4 at 0.5763 0.1037 0.9184
O ×4 at 0.2259 0.9230 0.0727
O ×4 at 0.3463 0.2062 0.0774
O ×4 at 0.4293 0.8790 0.0765
O ×4 at 0.4103 0.1531 0.2776
O ×4 at 0.3636 0.8345 0.2589
O ×4 at 0.2412 0.0878 0.2560
Volume 236.7 Å³ per formula unit, formation energy -863 kcal/mol

### ScTaP2SO12
Space group Cc (No. 9), 68 atoms in the conventional cell
Cell: a = 15.124 Å, b = 8.719 Å, c = 9.006 Å, β = 125.16 °
Sc ×4 at 0.8861 0.7505 0.9199
Ta ×4 at 0.6081 0.7592 0.0708
P ×4 at 0.5013 0.9682 0.2468
P ×4 at 0.8540 0.8897 0.2385
S ×4 at 0.6405 0.4063 0.2582
O ×4 at 0.4253 0.0630 0.0847
O ×4 at 0.5410 0.3396 0.1106
O ×4 at 0.3414 0.3594 0.0645
O ×4 at 0.0823 0.4247 0.9109
O ×4 at 0.9616 0.1837 0.9019
O ×4 at 0.1534 0.1180 0.9325
O ×4 at 0.9494 0.6419 0.8005
O ×4 at 0.8507 0.9437 0.7725
O ×4 at 0.7305 0.6546 0.7617
O ×4 at 0.5763 0.8760 0.2106
O ×4 at 0.6375 0.5754 0.2339
O ×4 at 0.7606 0.8042 0.2314
Volume 242.7 Å³ per formula unit, formation energy -1043 kcal/mol

### ScZrPS2O12
Space group Cc (No. 9), 204 atoms in the conventional cell
Cell: a = 15.280 Å, b = 8.815 Å, c = 22.556 Å, β = 90.10 °
Zr ×4 at 0.5002 0.5002 0.3577
Zr ×4 at 0.6664 0.9978 0.0246
Zr ×4 at 0.8300 0.5126 0.6910
Sc ×4 at 0.5002 0.5006 0.6430
Sc ×4 at 0.6697 0.0081 0.3096
Sc ×4 at 0.8269 0.5025 0.9762
P ×4 at 0.8583 0.8644 0.7484
P ×4 at 0.6670 0.2848 0.4158
P ×4 at 0.6883 0.3582 0.0823
S ×4 at 0.9993 0.2879 0.7495
S ×4 at 0.6423 0.3551 0.7506
S ×4 at 0.5232 0.8601 0.4165
S ×4 at 0.8089 0.8549 0.4164
S ×4 at 0.8352 0.7839 0.0828
S ×4 at 0.9756 0.3570 0.0830
O ×4 at 0.5156 0.6914 0.6985
O ×4 at 0.9009 0.9269 0.6933
O ×4 at 0.5900 0.3858 0.6983
O ×4 at 0.9869 0.8049 0.3033
O ×4 at 0.6052 0.5686 0.3032
O ×4 at 0.9181 0.1081 0.3024
O ×4 at 0.6785 0.1859 0.3616
O ×4 at 0.5645 0.9243 0.3646
O ×4 at 0.7533 0.8771 0.3649
O ×4 at 0.6538 0.8169 0.9708
O ×4 at 0.7686 0.0788 0.9697
O ×4 at 0.5778 0.1162 0.9698
O ×4 at 0.8469 0.6946 0.0293
O ×4 at 0.7336 0.4266 0.0291
O ×4 at 0.9237 0.3909 0.0309
O ×4 at 0.8209 0.3136 0.6346
O ×4 at 0.9364 0.5753 0.6366
O ×4 at 0.7466 0.6154 0.6378
O ×4 at 0.9114 0.1205 0.5911
O ×4 at 0.9859 0.8054 0.5900
O ×4 at 0.5996 0.5733 0.5927
O ×4 at 0.5839 0.3821 0.4081
O ×4 at 0.5159 0.6933 0.4093
O ×4 at 0.8934 0.9337 0.4085
O ×4 at 0.5720 0.1082 0.2574
O ×4 at 0.6484 0.8064 0.2604
O ×4 at 0.7693 0.0666 0.2584
O ×4 at 0.7567 0.8811 0.0767
O ×4 at 0.6808 0.1855 0.0737
O ×4 at 0.5632 0.9275 0.0774
O ×4 at 0.7456 0.6140 0.9242
O ×4 at 0.8257 0.3053 0.9247
O ×4 at 0.9371 0.5757 0.9254
O ×4 at 0.9183 0.3753 0.7406
O ×4 at 0.8492 0.6898 0.7422
O ×4 at 0.7311 0.4188 0.7429
Volume 253.2 Å³ per formula unit, formation energy -1005 kcal/mol